# Crystal structures (calculated, ±5 kJ/mol per atom)

### LuRu3C
Space group Pm-3m (No. 221), 5 atoms in the conventional cell
Cell: a = 4.095 Å
Lu ×1 at 0.0000 0.0000 0.0000
Ru ×3 at 0.0000 0.5000 0.5000
C ×1 at 0.5000 0.5000 0.5000
Volume 68.7 Å³ per formula unit, formation energy -122 kJ/mol
Same arrangement of atoms: ZrRh3B, LaPd3C, NdRh3C, ScPd3B

### AgClO4
Space group F-43m (No. 216), 24 atoms in the conventional cell
Cell: a = 7.130 Å
Ag ×4 at 0.7500 0.7500 0.7500
Cl ×4 at 0.7500 0.2500 0.7500
O ×16 at 0.1333 0.6333 0.6333
Volume 90.6 Å³ per formula unit, formation energy 31 kJ/mol
Same arrangement of atoms: TlClO4

### Sr3FeMoO7
Space group I4mm (No. 107), 24 atoms in the conventional cell
Cell: a = 3.918 Å, c = 20.615 Å
Sr ×2 at 0.0000 0.0000 0.3132
Sr ×2 at 0.5000 0.5000 0.1810
Sr ×2 at 0.5000 0.5000 0.0132
Fe ×2 at 0.0000 0.0000 0.1043
Mo ×2 at 0.5000 0.5000 0.4028
O ×2 at 0.0000 0.0000 0.1992
O ×2 at 0.5000 0.5000 0.3070
O ×4 at 0.5000 0.0000 0.0936
O ×4 at 0.0000 0.5000 0.4001
O ×2 at 0.5000 0.5000 0.4918
Volume 158.2 Å³ per formula unit, formation energy -3081 kJ/mol
Same arrangement of atoms: Sr3MnRuO7, Sr3TiRuO7, Sr3FeRuO7, Sr3CoTaO7

### NaCa3
Space group I4/mmm (No. 139), 8 atoms in the conventional cell
Cell: a = 5.430 Å, c = 11.359 Å
Na ×2 at 0.5000 0.5000 0.5000
Ca ×4 at 0.5000 0.0000 0.7500
Ca ×2 at 0.0000 0.0000 0.5000
Volume 167.4 Å³ per formula unit, formation energy 25 kJ/mol
Same arrangement of atoms: YbSm3, Yb3Ti, CsBa3, Ho3Er

* * *

### MoH8N2S4
Space group Pnma (No. 62), 60 atoms in the conventional cell
Cell: a = 9.534 Å, b = 6.990 Å, c = 12.023 Å
Mo ×4 at 0.7616 0.7500 0.0688; neighbours 4 S at 2.17–2.21 Å
H ×4 at 0.2799 0.7500 0.1340; neighbours 1 N at 1.02 Å
H ×4 at 0.1173 0.7500 0.1872; neighbours 1 N at 1.03 Å
H ×8 at 0.1515 0.6303 0.0693; neighbours 1 N at 1.03 Å
H ×4 at 0.5070 0.7500 0.7773; neighbours 1 N at 1.02 Å
H ×4 at 0.5004 0.7500 0.9164; neighbours 1 N at 1.03 Å
H ×8 at 0.3790 0.8693 0.8430; neighbours 1 N at 1.03 Å
S ×4 at 0.5379 0.7500 0.1179; neighbours 1 Mo at 2.21 Å
S ×4 at 0.7804 0.7500 0.8888; neighbours 1 Mo at 2.17 Å
S ×8 at 0.8643 0.0030 0.1359; neighbours 1 Mo at 2.18 Å
N ×4 at 0.1751 0.7500 0.1150; neighbours 4 H at 1.02 Å
N ×4 at 0.4417 0.7500 0.8446; neighbours 4 H at 1.02 Å
Volume 200.3 Å³ per formula unit, formation energy -553 kJ/mol

---

### Mg2Cr2Si3O12
Space group I4_1/acd (No. 142), 152 atoms in the conventional cell, origin choice 2
Cell: a = 11.500 Å, c = 11.493 Å
Mg ×16 at 0.7500 0.3726 0.0000; neighbours 8 O at 2.16–2.34 Å
Cr ×16 at 0.5000 0.0000 0.5000; neighbours 6 O at 1.87–1.92 Å
Si ×16 at 0.7500 0.3747 0.5000; neighbours 4 O at 1.62 Å
Si ×8 at 0.5000 0.7500 0.3750; neighbours 4 O at 1.64 Å
O ×32 at 0.7955 0.2821 0.5964; neighbours 1 Si at 1.62 Å, 1 Cr at 1.88 Å, 1 Mg at 2.16 Å
O ×32 at 0.5534 0.1485 0.5405; neighbours 1 Si at 1.64 Å, 1 Cr at 1.87 Å, 1 Mg at 2.32 Å
O ×32 at 0.8441 0.0321 0.9487; neighbours 1 Si at 1.63 Å, 1 Cr at 1.92 Å, 2 Mg at 2.21–2.34 Å
Volume 190.0 Å³ per formula unit, formation energy -4951 kJ/mol
Same arrangement of atoms: Ca2Fe2Si3O12, Ca2Cr2Si3O12, Mg2V2Si3O12, Mg2Mn2Si3O12

---

### Na2PSe3
Space group Cmce (No. 64), 48 atoms in the conventional cell
Cell: a = 11.722 Å, b = 13.168 Å, c = 7.966 Å
Na ×8 at 0.7500 0.0275 0.7500; neighbours 6 Se at 3.01–3.15 Å
Na ×8 at 0.5000 0.3152 0.6538; neighbours 7 Se at 3.09–3.70 Å
P ×8 at 0.5000 0.5784 0.9472; neighbours 3 Se at 2.18 Å, 1 P at 2.23 Å
Se ×16 at 0.6539 0.6545 0.0352; neighbours 1 P at 2.18 Å, 4 Na at 3.04–3.16 Å
Se ×8 at 0.5000 0.5536 0.6762; neighbours 1 P at 2.18 Å, 5 Na at 3.01–3.70 Å
Volume 153.7 Å³ per formula unit, formation energy -489 kJ/mol

---

### NaCa2Al2As2O11F4
Space group P2_1 (No. 4), 44 atoms in the conventional cell
Cell: a = 5.612 Å, b = 10.688 Å, c = 9.768 Å, β = 103.96 °
Na ×2 at 0.2013 0.2539 0.6977; neighbours 2 F at 2.14–2.20 Å, 4 O at 2.44–2.70 Å
Ca ×2 at 0.7637 0.0917 0.8533; neighbours 3 F at 2.23–2.35 Å, 5 O at 2.29–3.10 Å
Ca ×2 at 0.2082 0.9248 0.1499; neighbours 3 F at 2.31–2.62 Å, 5 O at 2.40–2.61 Å
Al ×2 at 0.7433 0.0815 0.2437; neighbours 2 F at 1.76–1.85 Å, 4 O at 1.86–1.94 Å
Al ×2 at 0.2721 0.9071 0.7618; neighbours 2 F at 1.76 Å, 3 O at 1.80–1.86 Å
As ×2 at 0.6501 0.2560 0.4927; neighbours 4 O at 1.64–1.86 Å
As ×2 at 0.3670 0.2501 0.0276; neighbours 4 O at 1.66–1.71 Å
O ×2 at 0.8557 0.2474 0.2273; neighbours 2 Al at 1.86–1.90 Å
O ×2 at 0.7300 0.9056 0.6055; neighbours 1 O at 1.32 Å, 1 Ca at 3.10 Å
O ×2 at 0.0611 0.0322 0.3319; neighbours 1 Al at 1.86 Å, 1 Ca at 2.42 Å
O ×2 at 0.7570 0.2447 0.6657; neighbours 1 As at 1.66 Å, 1 Na at 2.44 Å, 2 Ca at 2.45–2.61 Å
O ×2 at 0.6458 0.1228 0.4094; neighbours 1 As at 1.64 Å, 1 Al at 1.88 Å
O ×2 at 0.2225 0.8723 0.5764; neighbours 1 As at 1.66 Å, 1 Al at 1.80 Å
O ×2 at 0.5746 0.2574 0.9309; neighbours 1 As at 1.67 Å, 2 Ca at 2.29–2.40 Å, 1 Na at 2.70 Å
O ×2 at 0.0841 0.2531 0.9240; neighbours 1 As at 1.66 Å, 2 Ca at 2.45–2.47 Å, 1 Na at 2.45 Å
O ×2 at 0.5792 0.8771 0.8629; neighbours 1 As at 1.71 Å, 1 Al at 1.80 Å, 1 Ca at 2.53 Å
O ×2 at 0.4197 0.1191 0.1268; neighbours 1 As at 1.69 Å, 1 Al at 1.94 Å, 1 Ca at 2.43 Å
O ×2 at 0.3250 0.3037 0.4721; neighbours 1 O at 1.32 Å, 1 As at 1.86 Å, 1 Na at 2.52 Å
F ×2 at 0.3519 0.0632 0.7313; neighbours 1 Al at 1.77 Å, 1 Na at 2.20 Å, 1 Ca at 2.35 Å
F ×2 at 0.6207 0.9319 0.2602; neighbours 1 Al at 1.76 Å, 1 Na at 2.14 Å, 1 Ca at 2.31 Å
F ×2 at 0.1006 0.9633 0.8774; neighbours 1 Al at 1.76 Å, 2 Ca at 2.30–2.62 Å
F ×2 at 0.8411 0.0412 0.0810; neighbours 1 Al at 1.85 Å, 2 Ca at 2.23–2.36 Å
Volume 284.3 Å³ per formula unit, formation energy -5037 kJ/mol

---

### MgCrW2TeO12
Space group P1 (No. 1), 17 atoms in the conventional cell
Cell: a = 5.080 Å, b = 5.278 Å, c = 7.349 Å, α = 87.50 °, β = 89.62 °, γ = 89.53 °
Mg ×1 at 0.0030 0.5961 0.2744; neighbours 6 O at 1.95–2.35 Å
Cr ×1 at 0.0300 0.0177 0.0106; neighbours 6 O at 1.69–2.05 Å
Te ×1 at 0.4954 0.5094 0.5026; neighbours 6 O at 1.87–1.93 Å
W ×1 at 0.9873 0.0160 0.5165; neighbours 6 O at 1.78–2.02 Å
W ×1 at 0.5200 0.5204 0.9831; neighbours 6 O at 1.75–2.12 Å
O ×1 at 0.6846 0.2024 0.5626; neighbours 1 W at 1.86 Å, 1 Te at 1.91 Å
O ×1 at 0.9172 0.9886 0.2636; neighbours 1 W at 1.91 Å, 1 Cr at 1.94 Å, 1 Mg at 2.11 Å
O ×1 at 0.7133 0.7936 0.9585; neighbours 1 W at 1.75 Å, 1 Cr at 2.05 Å
O ×1 at 0.8062 0.6914 0.5537; neighbours 1 Te at 1.90 Å, 1 W at 1.96 Å, 1 Mg at 2.35 Å
O ×1 at 0.2022 0.6950 0.0561; neighbours 1 Cr at 1.93 Å, 1 W at 1.94 Å, 1 Mg at 1.95 Å
O ×1 at 0.6268 0.4944 0.2618; neighbours 1 Te at 1.89 Å, 1 Mg at 1.99 Å, 1 W at 2.12 Å
O ×1 at 0.3817 0.5114 0.7454; neighbours 1 Te at 1.87 Å, 1 W at 1.89 Å
O ×1 at 0.7770 0.2869 0.9626; neighbours 1 W at 1.80 Å, 1 Cr at 1.93 Å
O ×1 at 0.1883 0.3209 0.4368; neighbours 1 Te at 1.93 Å, 1 W at 1.98 Å, 1 Mg at 2.06 Å
O ×1 at 0.2776 0.2168 0.0567; neighbours 1 Cr at 1.69 Å, 1 W at 2.08 Å
O ×1 at 0.1054 0.0125 0.7437; neighbours 1 W at 1.78 Å, 1 Cr at 2.00 Å
O ×1 at 0.2902 0.7942 0.4367; neighbours 1 Te at 1.87 Å, 1 W at 2.02 Å, 1 Mg at 2.19 Å
Volume 196.9 Å³ per formula unit, formation energy -3157 kJ/mol

---

### Pr27Se40
Space group P1 (No. 1), 67 atoms in the conventional cell
Cell: a = 7.652 Å, b = 12.499 Å, c = 19.258 Å, α = 108.93 °, β = 97.56 °, γ = 90.13 °
Pr: neighbours 8 Se at 2.91–3.29 Å
Se: neighbours 5 to 6 Pr at 2.91–3.29 Å
Volume 1725.1 Å³ per formula unit, formation energy -14370 kJ/mol